## Relaxed crystal structures (calculated, ±0.05 eV per atom)

Er2TlIn
Space group Fm-3m (No. 225), 16 atoms in the conventional cell
Cell: a = 7.423 Å
Er ×8 at 0.7500 0.7500 0.2500; neighbours 4 In at 3.21 Å, 4 Tl at 3.21 Å, 6 Er at 3.71 Å
Tl ×4 at 0.5000 0.0000 0.5000; neighbours 8 Er at 3.21 Å
In ×4 at 0.0000 0.0000 0.5000; neighbours 8 Er at 3.21 Å
Volume 102.2 Å³ per formula unit, formation energy -2.07 eV per formula unit

LiReO5
Space group P2_1/c (No. 14), 28 atoms in the conventional cell
Cell: a = 5.994 Å, b = 12.115 Å, c = 5.518 Å, β = 105.71 °
Li ×4 at 0.1927 0.6621 0.2669; neighbours 5 O at 2.00–2.27 Å
Re ×4 at 0.7633 0.6207 0.4603; neighbours 4 O at 1.71–1.75 Å
O ×4 at 0.3026 0.6152 0.9341; neighbours 1 Li at 2.19 Å
O ×4 at 0.0037 0.7080 0.5587; neighbours 1 Re at 1.75 Å, 2 Li at 2.09–2.27 Å
O ×4 at 0.5144 0.6861 0.4863; neighbours 1 Re at 1.73 Å, 1 Li at 2.00 Å
O ×4 at 0.1953 0.5005 0.3662; neighbours 1 Re at 1.73 Å, 1 Li at 2.03 Å
O ×4 at 0.7330 0.5908 0.1496; neighbours 1 Re at 1.71 Å
Volume 96.4 Å³ per formula unit, formation energy -8.36 eV per formula unit